# Crystal structures (calculated, from a machine-learned potential, ±1.2 kcal/mol per atom)

### K2Li3BP4O14
Space group Cmce (No. 64), 192 atoms in the conventional cell
Cell: a = 23.928 Å, b = 13.827 Å, c = 6.823 Å
K ×8 at 0.7500 0.8404 0.2500
K ×8 at 0.5000 0.1077 0.1993
Li ×16 at 0.3644 0.2642 0.4741
Li ×8 at 0.8824 0.0000 0.5000
B ×8 at 0.8823 0.0000 0.0000
P ×16 at 0.4380 0.3597 0.1977
P ×16 at 0.3099 0.0930 0.2561
O ×16 at 0.4408 0.4238 0.3717
O ×16 at 0.4186 0.4145 0.0096
O ×8 at 0.5000 0.3258 0.1335
O ×16 at 0.4053 0.2678 0.2181
O ×16 at 0.3063 0.1740 0.3999
O ×8 at 0.2500 0.0395 0.2500
O ×16 at 0.3476 0.0068 0.3244
O ×16 at 0.3268 0.1161 0.0501
Volume 282.2 Å³ per formula unit, formation energy -1464 kcal/mol

### K3LuB2P2O14
Space group P-1 (No. 2), 22 atoms in the conventional cell
Cell: a = 5.412 Å, b = 5.521 Å, c = 14.452 Å, α = 98.31 °, β = 90.62 °, γ = 118.85 °
K ×1 at 0.5000 0.0000 0.5000
K ×2 at 0.3625 0.7738 0.2255
Lu ×1 at 0.0000 0.0000 0.0000
B ×2 at 0.1000 0.2408 0.3605
P ×2 at 0.6886 0.3846 0.1134
O ×2 at 0.7425 0.6501 0.0764
O ×2 at 0.9063 0.2928 0.0915
O ×2 at 0.3885 0.1439 0.0923
O ×2 at 0.7444 0.5336 0.2195
O ×2 at 0.2319 0.0882 0.3579
O ×2 at 0.8171 0.1085 0.3474
O ×2 at 0.2487 0.5204 0.3764
Volume 372.6 Å³ per formula unit, formation energy -1041 kcal/mol

### KMg14B
Space group P1 (No. 1), 16 atoms in the conventional cell
Cell: a = 6.296 Å, b = 6.371 Å, c = 9.727 Å, α = 91.45 °, β = 90.45 °, γ = 105.02 °
K ×1 at 0.1105 0.5430 0.2161
Mg ×1 at 0.1798 0.0390 0.0933
Mg ×1 at 0.1440 0.8055 0.5754
Mg ×1 at 0.5951 0.4090 0.0584
Mg ×1 at 0.7871 0.3652 0.5991
Mg ×1 at 0.6657 0.9314 0.0992
Mg ×1 at 0.6405 0.8700 0.6253
Mg ×1 at 0.4719 0.1080 0.3529
Mg ×1 at 0.3546 0.1278 0.8057
Mg ×1 at 0.2870 0.3851 0.5737
Mg ×1 at 0.3572 0.6468 0.8659
Mg ×1 at 0.9514 0.0634 0.3920
Mg ×1 at 0.9213 0.2470 0.8728
Mg ×1 at 0.6279 0.6134 0.3568
Mg ×1 at 0.9037 0.7524 0.8536
B ×1 at 0.0024 0.0930 0.6600
Volume 376.7 Å³ per formula unit, formation energy 53 kcal/mol